# Numbers of Cl neighbours of Ta, 40 sites with Cl alone (calculated, machine-learned potential)

- 5: share 15%
- 6: share 85%

---

# Numbers of F neighbours of Ta, 77 sites with F alone

neighbours: 6, 7, 8, other
share: 82%, 14%, 3%, 1%

---

# Numbers of O neighbours of Ta, 7227 sites with O alone

neighbours	share
6	96%
other	4%

---

# Numbers of S neighbours of Ta, 307 sites with S alone

| neighbours | share |
| --- | --- |
| 4 | 12% |
| 6 | 67% |
| 7 | 14% |
| 8 | 4% |
| other | 2% |

---

# Numbers of O neighbours of Tb, 881 sites with O alone

neighbours,share
6,42%
8,28%
7,15%
9,8%
12,3%
10,2%
other,2%

---

# Numbers of F neighbours of Th, 64 sites with F alone

neighbours,share
9,66%
8,17%
11,5%
10,5%
14,3%
6,3%
other,2%